Crystal structures (computed, ±0.07 eV/atom)

Tm5Sb3
Space group P6_3/mcm (No. 193), 16 atoms in the conventional cell
Cell: a = 8.754 Å, c = 6.173 Å
Tm ×4 at 0.3333 0.6667 0.0000; neighbours 8 Tm at 3.09–3.71 Å, 6 Sb at 3.11 Å
Tm ×6 at 0.2441 0.0000 0.2500; neighbours 5 Sb at 2.99–3.34 Å, 10 Tm at 3.70–3.75 Å
Sb ×6 at 0.6099 0.0000 0.2500; neighbours 9 Tm at 2.99–3.34 Å
Volume 204.8 Å³ per formula unit, formation energy −1.038 eV/atom
Same arrangement of atoms: Tb5Ge3, Eu5Bi3, Y5Pt3, Dy5Si3

---

USb
Space group Pm-3m (No. 221), 2 atoms in the conventional cell
Cell: a = 3.722 Å
U ×1 at 0.5000 0.5000 0.5000; neighbours 8 Sb at 3.22 Å, 6 U at 3.72 Å
Sb ×1 at 0.0000 0.0000 0.0000; neighbours 8 U at 3.22 Å
Volume 51.6 Å³ per formula unit, formation energy −0.567 eV/atom
Same arrangement of atoms: AgHg, HoCd, NdAs, ErAu

---

U5Sb4
Space group P6_3/mcm (No. 193), 18 atoms in the conventional cell
Cell: a = 9.276 Å, c = 6.181 Å
U ×4 at 0.6667 0.3333 0.5000; neighbours 8 U at 3.09–3.69 Å, 6 Sb at 3.28 Å
U ×6 at 0.0000 0.7170 0.7500; neighbours 7 Sb at 3.05–3.22 Å, 10 U at 3.69–4.55 Å
Sb ×2 at 0.0000 0.0000 0.5000; neighbours 6 U at 3.05 Å, 2 Sb at 3.09 Å
Sb ×6 at 0.0000 0.3808 0.7500; neighbours 9 U at 3.12–3.28 Å
Volume 230.3 Å³ per formula unit, formation energy −0.601 eV/atom
Same arrangement of atoms: Th5Pb4, Tm5In4, Zr5Ga4, Nb5Ga4

---

USb
Space group Fm-3m (No. 225), 8 atoms in the conventional cell
Cell: a = 6.212 Å
U ×4 at 0.0000 0.5000 0.0000; neighbours 6 Sb at 3.11 Å, 12 U at 4.39 Å
Sb ×4 at 0.5000 0.5000 0.0000; neighbours 6 U at 3.11 Å
Volume 59.9 Å³ per formula unit, formation energy −0.662 eV/atom
Same arrangement of atoms: PaAs, VC, NdTe, PuC

---

USb3
Space group P6_3/mmc (No. 194), 8 atoms in the conventional cell
Cell: a = 6.369 Å, c = 5.775 Å
U ×2 at 0.6667 0.3333 0.2500; neighbours 12 Sb at 3.19–3.39 Å, 6 U at 4.68 Å
Sb ×6 at 0.3456 0.1728 0.7500; neighbours 4 Sb at 3.07–3.30 Å, 4 U at 3.19–3.39 Å
Volume 101.5 Å³ per formula unit, formation energy −0.329 eV/atom

---

U3VSb5
Space group P6_3/mcm (No. 193), 18 atoms in the conventional cell
Cell: a = 9.095 Å, c = 6.051 Å
U ×6 at 0.3843 0.0000 0.2500; neighbours 9 Sb at 3.09–3.25 Å, 10 U at 3.69–4.90 Å, 2 V at 3.81 Å
V ×2 at 0.0000 0.0000 0.5000; neighbours 6 Sb at 2.80 Å, 2 V at 3.03 Å, 6 U at 3.81 Å
Sb ×6 at 0.7415 0.0000 0.2500; neighbours 2 V at 2.80 Å, 5 U at 3.09–3.25 Å
Sb ×4 at 0.3333 0.6667 0.5000; neighbours 2 Sb at 3.03 Å, 6 U at 3.21 Å
Volume 216.8 Å³ per formula unit, formation energy −0.593 eV/atom
Same arrangement of atoms: U3CrSb5, Ce3HfSb5

---

Crystal structures (±6 kJ/mol per atom)

U5VSb3
Space group P6_3/mcm (No. 193), 18 atoms in the conventional cell
Cell: a = 9.107 Å, c = 5.996 Å
U ×6 at 0.0000 0.7379 0.2500; neighbours 2 V at 2.82 Å, 5 Sb at 3.09–3.22 Å, 10 U at 3.72–4.13 Å
U ×4 at 0.6667 0.3333 0.0000; neighbours 8 U at 3.00–3.72 Å, 6 Sb at 3.21 Å
V ×2 at 0.0000 0.0000 0.0000; neighbours 6 U at 2.82 Å, 2 V at 3.00 Å
Sb ×6 at 0.0000 0.3838 0.2500; neighbours 9 U at 3.09–3.22 Å
Volume 215.4 Å³ per formula unit, formation energy -249 kJ/mol
Same arrangement of atoms: La5MnPb3, Zr5ZnSb3, Hf5CuSn3, Zr5GaSn3

U3ZrSb5
Space group P6_3/mcm (No. 193), 18 atoms in the conventional cell
Cell: a = 9.230 Å, c = 6.156 Å
Zr ×2 at 0.0000 0.0000 0.5000; neighbours 6 Sb at 2.93 Å, 2 Zr at 3.08 Å, 6 U at 3.87 Å
U ×6 at 0.0000 0.6152 0.2500; neighbours 9 Sb at 3.16–3.26 Å, 6 U at 3.74–4.70 Å, 2 Zr at 3.87 Å
Sb ×4 at 0.3333 0.6667 0.0000; neighbours 2 Sb at 3.08 Å, 6 U at 3.26 Å
Sb ×6 at 0.0000 0.2701 0.2500; neighbours 2 Zr at 2.93 Å, 5 U at 3.16–3.26 Å
Volume 227.1 Å³ per formula unit, formation energy -663 kJ/mol
Same arrangement of atoms: U3TiSb5, Nd3TiSb5

VSb2
Space group I4/mcm (No. 140), 12 atoms in the conventional cell
Cell: a = 6.528 Å, c = 5.603 Å
V ×4 at 0.0000 0.0000 0.2500; neighbours 2 V at 2.80 Å, 8 Sb at 2.84 Å
Sb ×8 at 0.3441 0.1559 0.5000; neighbours 4 V at 2.84 Å, 3 Sb at 2.88–3.30 Å
Volume 59.7 Å³ per formula unit, formation energy -46 kJ/mol
Same arrangement of atoms: FeSb2, CrSb2

V3Sb2
Space group R-3m (No. 166), 30 atoms in the conventional cell
Cell: a = 5.495 Å, c = 20.402 Å
V ×18 at 0.4925 0.5075 0.1096; neighbours 7 V at 2.62–3.82 Å, 5 Sb at 2.73–2.83 Å
Sb ×6 at 0.0000 0.0000 0.1113; neighbours 9 V at 2.75–2.83 Å
Sb ×6 at 0.0000 0.0000 0.3314; neighbours 6 V at 2.73–2.75 Å, 3 Sb at 3.17 Å
Volume 88.9 Å³ per formula unit, formation energy -110 kJ/mol

V3Sb
Space group Pm-3n (No. 223), 8 atoms in the conventional cell
Cell: a = 4.923 Å
V ×6 at 0.5000 0.2500 0.0000; neighbours 10 V at 2.46–3.01 Å, 4 Sb at 2.75 Å
Sb ×2 at 0.5000 0.5000 0.5000; neighbours 12 V at 2.75 Å
Volume 59.7 Å³ per formula unit, formation energy -115 kJ/mol
Same arrangement of atoms: Cr3As, Cr3Si, W3Re, V3Cd

V5Sb4
Space group I4/m (No. 87), 18 atoms in the conventional cell
Cell: a = 9.801 Å, c = 3.456 Å
V ×2 at 0.5000 0.5000 0.5000; neighbours 10 V at 2.75–3.46 Å, 4 Sb at 2.90 Å
V ×8 at 0.8824 0.8163 0.5000; neighbours 5 Sb at 2.67–2.70 Å, 8 V at 2.75–3.46 Å
Sb ×8 at 0.7902 0.5603 0.5000; neighbours 6 V at 2.67–2.90 Å
Volume 166.0 Å³ per formula unit, formation energy -190 kJ/mol
Same arrangement of atoms: Ta5As4, Nb5Te4, Nb5Sb4, Hf5Te4

VSb
Space group P6_3/mmc (No. 194), 4 atoms in the conventional cell
Cell: a = 4.055 Å, c = 5.738 Å
V ×2 at 0.0000 0.0000 0.0000; neighbours 6 Sb at 2.75 Å, 2 V at 2.87 Å
Sb ×2 at 0.6667 0.3333 0.2500; neighbours 6 V at 2.75 Å
Volume 40.9 Å³ per formula unit, formation energy -21 kJ/mol
Same arrangement of atoms: CoAs, CrSb, MnBi

Zr2V6Sb9
Space group P4/nmm (No. 129), 34 atoms in the conventional cell, origin choice 2
Cell: a = 9.691 Å, c = 7.156 Å
Zr ×2 at 0.7500 0.7500 0.0845; neighbours 8 Sb at 3.03–3.08 Å, 8 V at 3.48–3.52 Å, 2 Zr at 3.57–3.59 Å
Zr ×2 at 0.7500 0.7500 0.5857; neighbours 8 Sb at 2.91 Å, 2 Zr at 3.57–3.59 Å
V ×8 at 0.3912 0.7500 0.1618; neighbours 6 Sb at 2.69–2.80 Å, 5 V at 2.74–3.02 Å, 1 Zr at 3.52 Å
V ×4 at 0.5000 0.5000 0.0000; neighbours 6 Sb at 2.71–2.76 Å, 4 V at 2.88 Å, 2 Zr at 3.48 Å
Sb ×8 at 0.0773 0.4227 0.6508; neighbours 3 V at 2.71–2.80 Å, 2 Zr at 2.91–3.03 Å, 1 Sb at 3.02 Å
Sb ×8 at 0.5013 0.7500 0.8161; neighbours 5 V at 2.69–2.80 Å, 2 Zr at 2.92–3.08 Å, 1 Sb at 3.32 Å
Sb ×2 at 0.2500 0.7500 0.5000; neighbours 4 V at 2.78 Å, 4 Sb at 3.32 Å
Volume 336.0 Å³ per formula unit, formation energy -639 kJ/mol